Reactions of solids, 0 K (computed)

Rb2S + BeI2 = 2 RbI + BeS   -3.77 ± 0.14 eV
3 CsF + GaBr3 = 3 CsBr + GaF3   -3.07 ± 0.07 eV
BeBr2 + SrSe = BeSe + SrBr2   -1.03 ± 0.15 eV
2 RbF + CaBr2 = 2 RbBr + CaF2   -2.31 ± 0.05 eV


4 YI3 + 3 ZrTe2 ⟶ 2 Y2Te3 + 3 ZrI4   71 ± 17 kcal/mol
2 ScCl3 + Y2S3 ⟶ Sc2S3 + 2 YCl3   −6 ± 7 kcal/mol


3 Na2S + 2 GaCl3 ⟶ 6 NaCl + Ga2S3
Formation energies (eV): Na2S -3.852; GaCl3 -5.411; NaCl -4.278; Ga2S3 -4.337.
ΔE = 6×(-4.278) + 1×(-4.337) − 3×(-3.852) − 2×(-5.411) ≈ -7.63 ± 0.4 eV

2 BeTe + HfF4 ⟶ 2 BeF2 + HfTe2
Formation energies (eV): BeTe -1.12; HfF4 -20.12; BeF2 -10.73; HfTe2 -2.97.
ΔE = 2×(-10.73) + 1×(-2.97) − 2×(-1.12) − 1×(-20.12) = -2.07 ± 0.3 eV

Al2O3 + 2 NdN ⟶ 2 AlN + Nd2O3
Formation energies (eV): Al2O3 -17.46; NdN -3.16; AlN -3.26; Nd2O3 -18.72.
ΔE = 2×(-3.26) + 1×(-18.72) − 1×(-17.46) − 2×(-3.16) = -1.46 ± 0.3 eV

4 AlF3 + 3 ZrO2 ⟶ 2 Al2O3 + 3 ZrF4
Formation energies (eV): AlF3 -15.703; ZrO2 -11.399; Al2O3 -17.463; ZrF4 -19.887.
ΔE = 2×(-17.463) + 3×(-19.887) − 4×(-15.703) − 3×(-11.399) ≈ 2.42 ± 0.4 eV

3 RbI + AlF3 ⟶ 3 RbF + AlI3
Formation energies (eV): RbI -3.46; AlF3 -15.70; RbF -5.78; AlI3 -3.14.
ΔE = 3×(-5.78) + 1×(-3.14) − 3×(-3.46) − 1×(-15.70) = 5.60 ± 0.07 eV

3 KF + LaBr3 ⟶ 3 KBr + LaF3
Formation energies (eV): KF -5.888; LaBr3 -9.172; KBr -4.010; LaF3 -17.874.
ΔE = 3×(-4.010) + 1×(-17.874) − 3×(-5.888) − 1×(-9.172) ≈ -3.07 ± 0.07 eV


2 NaF + BeS -> Na2S + BeF2   1 ± 3 kcal/mol
MgI2 + BaF2 -> MgF2 + BaI2   -37 ± 1 kcal/mol
2 RbCl + BeBr2 -> 2 RbBr + BeCl2   -12 ± 1.2 kcal/mol
Sc2Te3 + Y2S3 -> Sc2S3 + Y2Te3   -3 ± 7 kcal/mol
SrI2 + BaO -> SrO + BaI2   -20 ± 1.9 kcal/mol
3 Ag2S + 2 LuBr3 -> 6 AgBr + Lu2S3   -16 ± 9 kcal/mol
3 CdBr2 + Gd2Te3 -> 3 CdTe + 2 GdBr3   -53 ± 10 kcal/mol
Ag2S + ZnCl2 -> 2 AgCl + ZnS   -2 ± 3 kcal/mol